## Crystal structures of TbCoIn5 (computed, ±5 kJ/mol)

1) P4/mmm, 163.0 Å³ per formula unit, energy above the lowest 216.6 kJ/mol; a = 4.300 Å, c = 8.816 Å
   Tb (0.500, 0.500, 0.000): 8 In at 3.17 Å, 4 Tb at 4.30 Å
   In (0.000, 0.000, 0.500): 8 In at 2.99 Å, 4 Co at 3.04 Å
   In (0.000, 0.500, 0.735): 2 Co at 2.99 Å, 6 In at 2.99–3.04 Å, 2 Tb at 3.17 Å
   Co (0.500, 0.500, 0.500): 12 In at 2.99–3.04 Å

2) P4/mmm, 150.4 Å³ per formula unit, energy above the lowest 0.0 kJ/mol; a = 4.512 Å, c = 7.390 Å
   Tb (0.500, 0.500, 0.000): 12 In at 3.19 Å, 2 Co at 3.70 Å, 4 Tb at 4.51 Å
   In (0.500, 0.000, 0.306): 2 Co at 2.67 Å, 7 In at 2.87–3.19 Å, 2 Tb at 3.19 Å
   In (0.000, 0.000, 0.000): 4 Tb at 3.19 Å, 8 In at 3.19 Å
   Co (0.500, 0.500, 0.500): 8 In at 2.67 Å, 2 Tb at 3.70 Å

---

## Crystal structures of TbCuAl (±7 meV/atom)

a) Imma, 55.2 Å³ per formula unit, relative energy 64 meV/atom; a = 5.437 Å, b = 5.439 Å, c = 7.466 Å
   Tb (0.000, 0.250, 0.377): 6 Cu at 3.10–3.19 Å, 6 Al at 3.13–3.17 Å, 4 Tb at 3.28–3.32 Å
   Al (0.500, 0.500, 0.500): 4 Cu at 2.68 Å, 2 Al at 2.72 Å, 6 Tb at 3.13–3.17 Å
   Cu (0.250, 0.250, 0.750): 4 Al at 2.68 Å, 2 Cu at 2.72 Å, 6 Tb at 3.10–3.19 Å

b) P-62m, 57.0 Å³ per formula unit, relative energy 0 meV/atom; a = 7.006 Å, c = 4.021 Å
   Tb (0.416, 0.416, 0.500): 5 Cu at 2.91 Å, 6 Al at 3.16–3.23 Å, 6 Tb at 3.65–4.02 Å
   Al (0.765, 0.765, 0.000): 4 Cu at 2.60–2.74 Å, 2 Al at 2.85 Å, 6 Tb at 3.16–3.23 Å
   Cu (0.667, 0.333, 0.000): 3 Al at 2.74 Å, 6 Tb at 2.91 Å
   Cu (0.000, 0.000, 0.500): 6 Al at 2.60 Å, 3 Tb at 2.92 Å

---

## Crystal structures of TbCuGe (±0.5 kcal/mol)

A) P-3m1, 58.5 Å³ per formula unit, relative energy 26.3 kcal/mol; a = 4.297 Å, c = 7.317 Å
   Tb (0.000, 0.000, 0.240): 6 Cu at 3.01–3.07 Å, 6 Ge at 3.02–3.25 Å, 8 Tb at 3.51–4.30 Å
   Cu (0.333, 0.667, 0.007): 3 Cu at 2.48 Å, 6 Tb at 3.01–3.07 Å
   Ge (0.667, 0.333, 0.526): 3 Ge at 2.51 Å, 6 Tb at 3.02–3.25 Å

B) P-6m2, 57.1 Å³ per formula unit, relative energy 3.9 kcal/mol; a = 4.172 Å, c = 3.786 Å
   Tb (0.333, 0.667, 0.500): 6 Cu at 3.06 Å, 6 Ge at 3.06 Å, 8 Tb at 3.79–4.17 Å
   Cu (0.000, 0.000, 0.000): 3 Ge at 2.41 Å, 6 Tb at 3.06 Å
   Ge (0.667, 0.333, 0.000): 3 Cu at 2.41 Å, 6 Tb at 3.06 Å

C) P6_3mc, 56.4 Å³ per formula unit, relative energy 0.0 kcal/mol; a = 4.231 Å, c = 7.273 Å
   Tb (0.000, 0.000, 0.752): 6 Cu at 2.94–3.16 Å, 6 Ge at 2.95–3.14 Å, 8 Tb at 3.64–4.23 Å
   Cu (0.667, 0.333, 0.527): 3 Ge at 2.47 Å, 6 Tb at 2.94–3.16 Å
   Ge (0.333, 0.667, 0.481): 3 Cu at 2.47 Å, 6 Tb at 2.95–3.14 Å

---

## Crystal structures of TbCuSi (±1.9 kJ/mol)

A) P6_3/mmc, 55.5 Å³ per formula unit, energy above the lowest 0.0 kJ/mol; a = 4.142 Å, c = 7.474 Å
   Tb (0.000, 0.000, 0.000): 6 Cu at 3.03 Å, 6 Si at 3.03 Å, 8 Tb at 3.74–4.14 Å
   Cu (0.333, 0.667, 0.250): 3 Si at 2.39 Å, 6 Tb at 3.03 Å
   Si (0.667, 0.333, 0.250): 3 Cu at 2.39 Å, 6 Tb at 3.03 Å
B) P-6m2, 55.7 Å³ per formula unit, energy above the lowest 12.4 kJ/mol; a = 4.094 Å, c = 3.840 Å
   Tb (0.000, 0.000, 0.500): 6 Cu at 3.05 Å, 6 Si at 3.05 Å, 8 Tb at 3.84–4.09 Å
   Cu (0.333, 0.667, 0.000): 3 Si at 2.36 Å, 6 Tb at 3.05 Å
   Si (0.667, 0.333, 0.000): 3 Cu at 2.36 Å, 6 Tb at 3.05 Å

---

## Crystal structures of TbCuSn (±7 meV/atom)

A) P6_3mc, 63.5 Å³ per formula unit, relative energy 0 meV/atom
   Tb: 6 Cu at 2.93–3.45 Å, 6 Sn at 3.08–3.26 Å, 8 Tb at 3.63–4.49 Å
   Cu: 4 Sn at 2.67–3.01 Å, 6 Tb at 2.93–3.45 Å
   Sn: 4 Cu at 2.67–3.01 Å, 6 Tb at 3.08–3.26 Å

B) P6_3/mmc, 64.4 Å³ per formula unit, relative energy 33 meV/atom
   Tb: 6 Sn at 3.18 Å, 6 Cu at 3.18 Å, 8 Tb at 3.72–4.47 Å
   Cu: 3 Sn at 2.58 Å, 6 Tb at 3.18 Å
   Sn: 3 Cu at 2.58 Å, 6 Tb at 3.18 Å

---

## Crystal structures of TbCuTe2

1) P-3m1, 110.2 Å³ per formula unit, relative energy 4 meV/atom; a = 8.595 Å, c = 13.775 Å
   Tb (0.008, 0.504, 0.763): 6 Te at 3.00–3.14 Å, 3 Cu at 3.32–3.61 Å, 6 Tb at 4.20–4.40 Å
   Tb (0.000, 0.000, 0.748): 6 Te at 3.05–3.11 Å, 3 Cu at 3.43 Å, 6 Tb at 4.30 Å
   Cu (0.667, 0.333, 0.073): 4 Te at 2.62–2.65 Å, 3 Tb at 3.32 Å
   Cu (0.836, 0.164, 0.428): 4 Te at 2.60–2.67 Å, 2 Cu at 3.14 Å, 3 Tb at 3.43–3.61 Å
   Te (0.162, 0.838, 0.884): 1 Cu at 2.62 Å, 3 Tb at 3.00–3.05 Å
   Te (0.826, 0.653, 0.622): 3 Cu at 2.60–2.67 Å, 3 Tb at 3.11–3.14 Å
   Te (0.667, 0.333, 0.881): 1 Cu at 2.65 Å, 3 Tb at 3.01 Å
   Te (0.333, 0.667, 0.619): 3 Cu at 2.61 Å, 3 Tb at 3.13 Å
2) P-3m1, 102.6 Å³ per formula unit, relative energy 52 meV/atom; a = 4.201 Å, c = 6.712 Å
   Tb (0.000, 0.000, 0.000): 6 Te at 3.05 Å, 2 Cu at 3.36 Å, 6 Tb at 4.20 Å
   Cu (0.000, 0.000, 0.500): 6 Te at 2.85 Å, 2 Tb at 3.36 Å
   Te (0.333, 0.667, 0.276): 3 Cu at 2.85 Å, 3 Tb at 3.05 Å
3) P3m1, 111.4 Å³ per formula unit, relative energy 0 meV/atom; a = 4.329 Å, c = 6.863 Å
   Tb (0.000, 0.000, 0.989): 6 Te at 3.02–3.12 Å, 3 Cu at 3.59 Å, 6 Tb at 4.33 Å
   Cu (0.333, 0.667, 0.364): 4 Te at 2.60 Å, 3 Tb at 3.59 Å
   Te (0.333, 0.667, 0.743): 1 Cu at 2.60 Å, 3 Tb at 3.02 Å
   Te (0.667, 0.333, 0.262): 3 Cu at 2.60 Å, 3 Tb at 3.12 Å